## Crystal structure (computed, ±0.03 eV/atom)

Bi6N5O26
Space group P2_1/c (No. 14), 148 atoms in the conventional cell
Cell: a = 15.571 Å, b = 8.557 Å, c = 17.770 Å, β = 119.92 °
Bi ×4 at 0.4350 0.3521 0.3935; neighbours 6 O at 2.09–2.86 Å
Bi ×4 at 0.2510 0.2929 0.1619; neighbours 8 O at 2.15–2.91 Å
Bi ×4 at 0.1697 0.3420 0.3414; neighbours 7 O at 2.20–2.71 Å
Bi ×4 at 0.4054 0.9821 0.2700; neighbours 7 O at 2.12–2.74 Å
Bi ×4 at 0.1607 0.9784 0.2306; neighbours 7 O at 2.17–2.92 Å
Bi ×4 at 0.3685 0.0016 0.4615; neighbours 6 O at 2.11–2.67 Å
N ×4 at 0.3594 0.6810 0.1674; neighbours 3 O at 1.24 Å
N ×4 at 0.4493 0.1812 0.1149; neighbours 3 O at 1.24–1.26 Å
N ×4 at 0.2915 0.8338 0.9682; neighbours 3 O at 1.23–1.28 Å
N ×4 at 0.0644 0.7991 0.7981; neighbours 3 O at 1.24–1.26 Å
N ×4 at 0.0914 0.2186 0.9750; neighbours 3 O at 1.24–1.27 Å
O ×4 at 0.3957 0.2385 0.2766; neighbours 3 Bi at 2.09–2.21 Å
O ×4 at 0.1728 0.2316 0.2311; neighbours 3 Bi at 2.17–2.20 Å
O ×4 at 0.3213 0.2384 0.4161; neighbours 3 Bi at 2.17–2.23 Å
O ×4 at 0.3139 0.9334 0.3313; neighbours 3 Bi at 2.11–2.22 Å
O ×4 at 0.4869 0.0927 0.4362; neighbours 4 Bi at 2.22–2.74 Å
O ×4 at 0.2610 0.0418 0.1704; neighbours 3 Bi at 2.12–2.36 Å
O ×4 at 0.2799 0.4459 0.2991; neighbours 3 Bi at 2.29–2.60 Å
O ×4 at 0.1770 0.0702 0.3578; neighbours 3 Bi at 2.28–2.67 Å
O ×4 at 0.3256 0.7047 0.2174; neighbours 1 N at 1.25 Å, 1 Bi at 2.63 Å
O ×4 at 0.3615 0.5472 0.1410; neighbours 1 N at 1.24 Å, 1 Bi at 2.91 Å
O ×4 at 0.3934 0.7945 0.1459; neighbours 1 N at 1.25 Å, 1 Bi at 2.66 Å
O ×4 at 0.3804 0.2703 0.1017; neighbours 1 N at 1.24 Å, 1 Bi at 2.72 Å
O ×4 at 0.4712 0.0666 0.1658; neighbours 1 N at 1.26 Å, 2 Bi at 2.63–2.85 Å
O ×4 at 0.4998 0.2056 0.0794; neighbours 1 N at 1.25 Å
O ×4 at 0.2604 0.6962 0.9698; neighbours 1 N at 1.28 Å, 1 Bi at 2.44 Å
O ×4 at 0.2454 0.9466 0.9720; neighbours 1 N at 1.23 Å, 1 Bi at 2.71 Å
O ×4 at 0.3675 0.8478 0.9621; neighbours 1 N at 1.25 Å, 1 Bi at 2.86 Å
O ×4 at 0.0287 0.9056 0.8214; neighbours 1 N at 1.24 Å, 1 Bi at 2.80 Å
O ×4 at 0.1416 0.8232 0.7942; neighbours 1 N at 1.26 Å, 1 Bi at 2.89 Å
O ×4 at 0.0242 0.6668 0.7776; neighbours 1 N at 1.26 Å, 2 Bi at 2.69–2.92 Å
O ×4 at 0.0238 0.2133 0.8987; neighbours 1 N at 1.24 Å
O ×4 at 0.0753 0.2129 0.0373; neighbours 1 N at 1.25 Å, 1 Bi at 2.61 Å
O ×4 at 0.1804 0.2316 0.9917; neighbours 1 N at 1.27 Å, 2 Bi at 2.67–2.70 Å
O ×4 at 0.0810 0.5749 0.9687; neighbours 1 O at 1.27 Å
O ×4 at 0.1233 0.6417 0.0424; neighbours 2 O at 1.26 Å
O ×4 at 0.1330 0.7883 0.0434; neighbours 1 O at 1.26 Å
Volume 513.0 Å³ per formula unit, formation energy -0.486 eV/atom

* * *

## Polymorphs of Li3BiN2 (±4 kJ/mol)

1) P1, 82.9 Å³ per formula unit, relative energy 0.0 kJ/mol; a = 6.527 Å, b = 6.885 Å, c = 7.889 Å, α = 78.5 °, β = 78.9 °, γ = 74.9 °
   Li: 3 to 4 N at 1.92–2.39 Å
   Bi: 3 N at 2.09–2.28 Å
   N: 4 to 6 Li at 1.92–2.39 Å, 1 to 2 Bi at 2.09–2.28 Å

2) Cc, 79.0 Å³ per formula unit, relative energy 14.1 kJ/mol; a = 13.092 Å, b = 10.778 Å, c = 10.923 Å, β = 124.9 °
   Li: 3 to 4 N at 1.95–2.40 Å
   Bi: 3 N at 2.11–2.26 Å
   N: 3 to 6 Li at 1.95–2.40 Å, 1 to 2 Bi at 2.11–2.26 Å

* * *

## Crystal structures (±0.7 kcal/mol per atom)

Bi2NO6
Space group P1 (No. 1), 18 atoms in the conventional cell
Cell: a = 4.605 Å, b = 4.646 Å, c = 17.198 Å, α = 90.60 °, β = 90.68 °, γ = 100.45 °
Bi ×1 at 0.5792 0.4703 0.9038; neighbours 3 O at 2.07 Å
Bi ×1 at 0.4196 0.5298 0.4050; neighbours 3 O at 2.07 Å
Bi ×1 at 0.9409 0.1073 0.7923; neighbours 5 O at 2.09–2.70 Å
Bi ×1 at 0.0485 0.8845 0.2935; neighbours 5 O at 2.09–2.69 Å
N ×1 at 0.5453 0.5775 0.6648; neighbours 1 O at 1.15 Å
N ×1 at 0.5137 0.4774 0.1640; neighbours 1 O at 1.15 Å
O ×1 at 0.8896 0.1995 0.9114; neighbours 2 Bi at 2.07–2.11 Å
O ×1 at 0.1162 0.8078 0.4126; neighbours 2 Bi at 2.07–2.11 Å
O ×1 at 0.3296 0.6647 0.6744; neighbours 1 N at 1.15 Å
O ×1 at 0.6174 0.2735 0.1748; neighbours 1 N at 1.15 Å
O ×1 at 0.8504 0.6593 0.8158; neighbours 3 Bi at 2.07–2.70 Å
O ×1 at 0.3960 0.1602 0.8212; neighbours 3 Bi at 2.07–2.62 Å
O ×1 at 0.1321 0.3342 0.3183; neighbours 3 Bi at 2.07–2.69 Å
O ×1 at 0.5958 0.8257 0.3212; neighbours 3 Bi at 2.07–2.62 Å
O ×1 at 0.7457 0.0787 0.5404; neighbours 1 O at 1.21 Å
O ×1 at 0.9918 0.1465 0.5674; neighbours 1 O at 1.21 Å
O ×1 at 0.0252 0.8710 0.0681; neighbours 1 O at 1.21 Å
O ×1 at 0.2631 0.9323 0.0380; neighbours 1 O at 1.21 Å
Volume 180.9 Å³ per formula unit, formation energy -98 kcal/mol

BiP3NO10
Space group P-1 (No. 2), 30 atoms in the conventional cell
Cell: a = 6.980 Å, b = 8.192 Å, c = 8.544 Å, α = 68.26 °, β = 67.66 °, γ = 80.90 °
Bi ×2 at 0.2245 0.6584 0.0033; neighbours 8 O at 2.19–2.92 Å
P ×2 at 0.3519 0.3263 0.8421; neighbours 4 O at 1.49–1.62 Å
P ×2 at 0.1487 0.0195 0.1429; neighbours 4 O at 1.48–1.61 Å
P ×2 at 0.2864 0.1964 0.3142; neighbours 4 O at 1.49–1.61 Å
N ×2 at 0.4777 0.5721 0.5105; neighbours 1 N at 1.23 Å, 1 O at 1.39 Å
O ×2 at 0.5307 0.7088 0.3469; neighbours 1 N at 1.39 Å, 1 P at 1.62 Å
O ×2 at 0.4901 0.4139 0.8838; neighbours 1 P at 1.50 Å, 2 Bi at 2.43–2.72 Å
O ×2 at 0.8535 0.5841 0.1443; neighbours 1 P at 1.49 Å, 2 Bi at 2.47–2.92 Å
O ×2 at 0.6696 0.8751 0.0357; neighbours 2 P at 1.59–1.61 Å
O ×2 at 0.9453 0.1033 0.1401; neighbours 1 P at 1.48 Å, 1 Bi at 2.31 Å
O ×2 at 0.8173 0.1700 0.8407; neighbours 1 P at 1.49 Å, 1 Bi at 2.19 Å
O ×2 at 0.7979 0.9678 0.6990; neighbours 2 P at 1.57–1.61 Å
O ×2 at 0.5173 0.1822 0.2384; neighbours 1 P at 1.49 Å, 1 Bi at 2.27 Å
O ×2 at 0.1701 0.3577 0.2412; neighbours 1 P at 1.49 Å, 1 Bi at 2.52 Å
O ×2 at 0.2047 0.1746 0.5169; neighbours 1 P at 1.55 Å
Volume 209.8 Å³ per formula unit, formation energy -593 kcal/mol

BiP3NO10
Space group P-1 (No. 2), 30 atoms in the conventional cell
Cell: a = 7.009 Å, b = 7.193 Å, c = 9.410 Å, α = 92.52 °, β = 90.64 °, γ = 117.84 °
Bi ×2 at 0.0185 0.8415 0.7255; neighbours 6 O at 2.18–2.72 Å
P ×2 at 0.9978 0.6400 0.3429; neighbours 4 O at 1.47–1.60 Å
P ×2 at 0.8599 0.6887 0.0673; neighbours 4 O at 1.48–1.60 Å
P ×2 at 0.5948 0.3299 0.2266; neighbours 4 O at 1.47–1.60 Å
N ×2 at 0.3536 0.1716 0.5694; neighbours 1 O at 1.14 Å
O ×2 at 0.5226 0.1877 0.5562; neighbours 1 N at 1.14 Å
O ×2 at 0.0886 0.4904 0.3606; neighbours 1 P at 1.50 Å, 1 Bi at 2.25 Å
O ×2 at 0.9302 0.1709 0.5606; neighbours 1 P at 1.47 Å, 1 Bi at 2.72 Å
O ×2 at 0.9624 0.2953 0.8190; neighbours 2 P at 1.59 Å
O ×2 at 0.7989 0.8560 0.1053; neighbours 1 P at 1.48 Å, 1 Bi at 2.44 Å
O ×2 at 0.0544 0.3188 0.0759; neighbours 1 P at 1.49 Å, 1 Bi at 2.18 Å
O ×2 at 0.3344 0.5415 0.9150; neighbours 2 P at 1.60 Å
O ×2 at 0.6721 0.1674 0.2256; neighbours 1 P at 1.50 Å, 1 Bi at 2.24 Å
O ×2 at 0.7391 0.5127 0.3431; neighbours 2 P at 1.60 Å
O ×2 at 0.3647 0.2598 0.2492; neighbours 1 P at 1.47 Å, 1 Bi at 2.45 Å
Volume 209.4 Å³ per formula unit, formation energy -639 kcal/mol

* * *

## Polymorphs of Bi6N5O26 (±6 kcal/mol)

a) P2_1/c, 513.0 Å³ per formula unit, energy above the lowest 33.5 kcal/mol; a = 15.571 Å, b = 8.557 Å, c = 17.770 Å, β = 119.9 °
   Bi: 6 to 8 O at 2.09–2.92 Å
   N: 3 O at 1.23–1.28 Å
   O: 0 to 4 Bi at 2.09–2.92 Å, 0 to 1 N at 1.23–1.28 Å, 0 to 2 O at 1.26 Å
b) P2_1/c, 546.5 Å³ per formula unit, energy above the lowest 0.0 kcal/mol; a = 15.404 Å, b = 9.058 Å, c = 17.779 Å, β = 118.2 °
   Bi: 4 to 8 O at 2.06–2.88 Å
   N: 3 O at 1.22–1.33 Å
   O: 0 to 4 Bi at 2.06–2.88 Å, 0 to 1 O at 1.21–1.35 Å, 0 to 1 N at 1.22–1.33 Å

* * *

## Bond lengths by coordination number

| bond | neighbours | average length, median (Å) | average length, middle 80% (Å) | crystals | example |
| --- | --- | --- | --- | --- | --- |
| Bi–N | 3 | 2.21 | 2.19–2.26 | 22 | Li3BiN2 |
| Bi–N | 4 | 2.12 | 2.09–2.33 | 7 | BiTeN |

* * *

## Polymorphs of NaBiS2 (±0.6 kcal/mol)

1) R-3m, 93.3 Å³ per formula unit, energy above the lowest 0.2 kcal/mol
   Na: 6 S at 2.89 Å
   Bi: 6 S at 2.82 Å
   S: 3 Bi at 2.82 Å, 3 Na at 2.89 Å
2) Pm, 95.8 Å³ per formula unit, energy above the lowest 2.9 kcal/mol
   Na: 6 S at 2.87–2.96 Å
   Bi: 6 S at 2.46–3.38 Å
   S: 4 Bi at 2.71–3.06 Å, 2 Na at 2.87–2.96 Å
   S: 2 Bi at 2.46–3.38 Å, 4 Na at 2.87 Å
3) Fdd2, 94.4 Å³ per formula unit, energy above the lowest 0.0 kcal/mol
   Na: 6 S at 2.86–2.96 Å
   Bi: 6 S at 2.60–3.13 Å
   S: 3 Bi at 2.60–3.13 Å, 3 Na at 2.86–2.96 Å

* * *

## Polymorphs of Na2MgBi2O6 (±7 kJ/mol)

a) P1, 156.3 Å³ per formula unit, energy above the lowest 21.4 kJ/mol; a = 5.587 Å, b = 5.618 Å, c = 6.052 Å, α = 79.3 °, β = 62.7 °, γ = 67.8 °
   Na: 6 O at 2.23–2.95 Å
   Mg: 5 O at 2.04–2.16 Å
   Bi: 6 O at 2.08–2.74 Å
   O: 0 to 1 Mg at 2.04–2.16 Å, 2 Bi at 2.08–2.74 Å, 2 Na at 2.23–2.95 Å

b) R3, 139.7 Å³ per formula unit, energy above the lowest 60.3 kJ/mol; a = 5.623 Å, c = 15.312 Å
   Na: 6 O at 2.21–2.54 Å
   Mg: 6 O at 2.16–2.20 Å
   Bi: 6 O at 2.09–2.40 Å
   O: 2 Bi at 2.09–2.40 Å, 1 Mg at 2.16–2.20 Å, 2 Na at 2.21–2.54 Å

c) R3, 151.4 Å³ per formula unit, energy above the lowest 0.0 kJ/mol; a = 5.594 Å, c = 16.763 Å
   Na: 6 O at 2.39–2.51 Å
   Mg: 6 O at 2.06–2.20 Å
   Bi: 6 O at 2.10–2.44 Å
   O: 1 Mg at 2.06–2.20 Å, 2 Bi at 2.10–2.44 Å, 2 Na at 2.39–2.51 Å